## Crystal structures (calculated, machine-learned potential, ±5 kJ/mol per atom)

### Li6MnSiO6
Space group P2_1 (No. 4), 56 atoms in the conventional cell
Cell: a = 8.007 Å, b = 8.012 Å, c = 8.127 Å, β = 90.80 °
Li ×2 at 0.0093 0.2098 0.0456; neighbours 4 O at 1.88–2.27 Å
Li ×2 at 0.0446 0.1768 0.4237; neighbours 4 O at 1.87–2.09 Å
Li ×2 at 0.1580 0.3009 0.7222; neighbours 4 O at 1.96–2.17 Å
Li ×2 at 0.1345 0.8588 0.4041; neighbours 4 O at 1.89–2.17 Å
Li ×2 at 0.2070 0.4822 0.9568; neighbours 4 O at 1.84–2.18 Å
Li ×2 at 0.1940 0.6814 0.7617; neighbours 4 O at 1.89–1.98 Å
Li ×2 at 0.3071 0.3050 0.2709; neighbours 4 O at 1.93–2.10 Å
Li ×2 at 0.2301 0.4973 0.5070; neighbours 3 O at 1.83–1.90 Å
Li ×2 at 0.3694 0.1298 0.8921; neighbours 4 O at 1.92–1.97 Å
Li ×2 at 0.2906 0.6252 0.1994; neighbours 4 O at 1.93–2.36 Å
Li ×2 at 0.4697 0.8166 0.9310; neighbours 4 O at 2.06–2.11 Å
Li ×2 at 0.3585 0.8621 0.6155; neighbours 4 O at 1.91–2.04 Å
Mn ×2 at 0.1726 0.9479 0.0900; neighbours 4 O at 2.00–2.17 Å
Mn ×2 at 0.4548 0.1677 0.5769; neighbours 4 O at 1.96–2.19 Å
Si ×2 at 0.9866 0.4958 0.2546; neighbours 4 O at 1.62–1.64 Å
Si ×2 at 0.5019 0.4907 0.7496; neighbours 4 O at 1.62–1.64 Å
O ×2 at 0.0196 0.5062 0.7618; neighbours 6 Li at 1.98–2.27 Å, 1 Mn at 2.02 Å
O ×2 at 0.1207 0.8669 0.6355; neighbours 1 Si at 1.62 Å, 4 Li at 1.89–2.07 Å
O ×2 at 0.1196 0.3914 0.1456; neighbours 1 Si at 1.63 Å, 4 Li at 1.84–2.36 Å
O ×2 at 0.1318 0.1029 0.8734; neighbours 1 Si at 1.64 Å, 3 Li at 1.92–2.02 Å, 1 Mn at 2.17 Å
O ×2 at 0.0908 0.6274 0.3689; neighbours 1 Si at 1.63 Å, 4 Li at 1.88–2.13 Å
O ×2 at 0.2456 0.2689 0.4999; neighbours 4 Li at 1.83–1.96 Å, 1 Mn at 1.96 Å
O ×2 at 0.2366 0.7291 0.9906; neighbours 5 Li at 1.93–2.06 Å, 1 Mn at 2.00 Å
O ×2 at 0.3850 0.3666 0.8553; neighbours 1 Si at 1.62 Å, 4 Li at 1.90–2.17 Å
O ×2 at 0.3766 0.8755 0.3656; neighbours 1 Si at 1.64 Å, 2 Li at 1.97–2.04 Å, 1 Mn at 2.19 Å
O ×2 at 0.3901 0.6179 0.6348; neighbours 1 Si at 1.64 Å, 3 Li at 1.90–1.98 Å, 1 Mn at 2.17 Å
O ×2 at 0.3834 0.1076 0.1295; neighbours 1 Si at 1.63 Å, 3 Li at 1.94–2.11 Å, 1 Mn at 2.14 Å
O ×2 at 0.4899 0.4914 0.2508; neighbours 5 Li at 1.92–2.10 Å, 1 Mn at 2.03 Å
Volume 130.3 Å³ per formula unit, formation energy -3243 kJ/mol

---

### NaClO4
Space group Pnma (No. 62), 24 atoms in the conventional cell
Cell: a = 7.749 Å, b = 5.414 Å, c = 7.022 Å
Na ×4 at 0.3032 0.2500 0.6952; neighbours 8 O at 2.42–2.99 Å, 4 Cl at 3.33–3.44 Å
Cl ×4 at 0.9476 0.2500 0.3212; neighbours 4 O at 1.43–1.44 Å, 4 Na at 3.33–3.44 Å
O ×4 at 0.6040 0.2500 0.0708; neighbours 1 Cl at 1.43 Å, 1 Na at 2.42 Å
O ×8 at 0.5581 0.5323 0.7023; neighbours 1 Cl at 1.44 Å, 2 Na at 2.50–2.54 Å
O ×4 at 0.3002 0.2500 0.0545; neighbours 1 Cl at 1.44 Å, 3 Na at 2.52–2.99 Å
Volume 73.6 Å³ per formula unit, formation energy -393 kJ/mol

---

### NdCo2In
Space group Pmma (No. 51), 8 atoms in the conventional cell
Cell: a = 5.084 Å, b = 4.066 Å, c = 7.185 Å
Nd ×2 at 0.2500 0.0000 0.2076; neighbours 7 Co at 2.70–3.19 Å, 6 In at 3.27–3.33 Å, 6 Nd at 3.92–4.91 Å
In ×2 at 0.2500 0.5000 0.8404; neighbours 4 Co at 2.74 Å, 6 Nd at 3.27–3.33 Å, 2 In at 3.42 Å
Co ×2 at 0.5000 0.5000 0.5000; neighbours 6 Co at 2.47–2.54 Å, 2 In at 2.76 Å, 4 Nd at 3.19 Å
Co ×2 at 0.2500 0.0000 0.5841; neighbours 6 Co at 2.47–2.81 Å, 3 Nd at 2.70–2.95 Å, 2 In at 2.74 Å
Volume 74.3 Å³ per formula unit, formation energy -114 kJ/mol